Lowest-energy products of mixtures of solids, 0 K (computed, machine-learned potential)

Nd2Te3 + Ga: no products of lower energy found
DyBr3 + SiBr4: no products of lower energy found
6 NbCl5 + 7 Mo → 7 MoCl2 + 2 Nb3Cl8   -129 ± 18 kcal/mol
CdS + 2 Li → Cd + Li2S   -70 ± 3 kcal/mol
BF3 + Nd → B + NdF3   -127 ± 2 kcal/mol
GaCl3 + ThCl4: no products of lower energy found